Mg4Cu11O15 polymorphs (calculated, machine-learned potential, ±7 meV/atom)

A) Pm, 293.5 Å³ per formula unit, energy above the lowest 0 meV/atom
   Mg: 6 O at 2.00–2.23 Å
   Cu: 4 to 6 O at 1.90–2.47 Å
   O: 2 to 5 Cu at 1.90–2.47 Å, 0 to 2 Mg at 2.00–2.23 Å

B) Pm, 293.3 Å³ per formula unit, energy above the lowest 1 meV/atom
   Mg: 6 O at 2.00–2.22 Å
   Cu: 4 to 6 O at 1.90–2.47 Å
   O: 2 to 5 Cu at 1.90–2.47 Å, 0 to 2 Mg at 2.00–2.22 Å


Isostructural Mg14ECu, E = Ti, V, Mn and Zn, Amm2 (No. 38) (±0.05 eV/atom)

- Mg14TiCu: a 9.959 Å, b 6.233 Å, c 10.934 Å, E–Mg distance 2.98 Å, formation energy from the elements 0.062 eV/atom
- Mg14VCu: a 9.949 Å, b 6.278 Å, c 10.789 Å, E–Mg distance 2.93 Å, formation energy from the elements 0.097 eV/atom
- Mg14MnCu: a 9.996 Å, b 6.275 Å, c 10.799 Å, E–Mg distance 2.95 Å, formation energy from the elements 0.047 eV/atom
- Mg14ZnCu: a 9.969 Å, b 6.321 Å, c 10.735 Å, E–Mg distance 2.88 Å, formation energy from the elements 0.019 eV/atom